# Relaxed crystal structures (computed, ±0.05 eV/atom)

In9Sn4S17
Space group P1 (No. 1), 60 atoms in the conventional cell
Cell: a = 3.812 Å, b = 15.259 Å, c = 22.538 Å, α = 89.99 °, β = 89.90 °, γ = 89.95 °
In ×1 at 0.0015 0.9541 0.4234; neighbours 6 S at 2.66–2.70 Å
In ×1 at 0.0005 0.0460 0.5765; neighbours 6 S at 2.66–2.70 Å
In ×1 at 0.0128 0.5462 0.9235; neighbours 6 S at 2.66–2.71 Å
In ×1 at 0.0101 0.4541 0.0767; neighbours 6 S at 2.66–2.70 Å
In ×1 at 0.5137 0.7320 0.3920; neighbours 6 S at 2.56–2.76 Å
In ×1 at 0.4901 0.2679 0.6079; neighbours 6 S at 2.56–2.76 Å
In ×1 at 0.5024 0.7682 0.8920; neighbours 6 S at 2.56–2.76 Å
In ×1 at 0.4993 0.2320 0.1080; neighbours 6 S at 2.56–2.76 Å
In ×1 at 0.0059 0.8395 0.2656; neighbours 6 S at 2.52–2.80 Å
In ×1 at 0.9959 0.1608 0.7343; neighbours 6 S at 2.52–2.81 Å
In ×1 at 0.0102 0.6605 0.7656; neighbours 6 S at 2.52–2.81 Å
In ×1 at 0.9983 0.3395 0.2345; neighbours 6 S at 2.52–2.83 Å
In ×1 at 0.4989 0.9430 0.1416; neighbours 6 S at 2.58–2.70 Å
In ×1 at 0.4959 0.0568 0.8582; neighbours 6 S at 2.57–2.71 Å
In ×1 at 0.5171 0.5567 0.6417; neighbours 6 S at 2.57–2.70 Å
In ×1 at 0.4925 0.4431 0.3584; neighbours 6 S at 2.57–2.70 Å
In ×1 at 0.0260 0.0000 0.0001; neighbours 6 S at 2.58–2.65 Å
In ×1 at 0.0033 0.5000 0.5000; neighbours 6 S at 2.58–2.64 Å
Sn ×1 at 0.4838 0.6108 0.2132; neighbours 7 S at 2.65–3.41 Å
Sn ×1 at 0.4926 0.3894 0.7874; neighbours 7 S at 2.66–3.36 Å
Sn ×1 at 0.5200 0.8891 0.7129; neighbours 7 S at 2.66–3.38 Å
Sn ×1 at 0.4806 0.1107 0.2868; neighbours 7 S at 2.66–3.37 Å
Sn ×1 at 0.3856 0.7227 0.0626; neighbours 7 S at 2.67–3.32 Å
Sn ×1 at 0.3850 0.2764 0.9375; neighbours 7 S at 2.67–3.31 Å
Sn ×1 at 0.6271 0.7766 0.5625; neighbours 7 S at 2.67–3.31 Å
Sn ×1 at 0.3762 0.2229 0.4373; neighbours 7 S at 2.67–3.32 Å
S ×1 at 0.9985 0.9857 0.2131; neighbours 3 In at 2.53–2.58 Å, 2 Sn at 3.13–3.21 Å
S ×1 at 0.9944 0.0145 0.7868; neighbours 3 In at 2.53–2.58 Å, 2 Sn at 3.12–3.23 Å
S ×1 at 0.0180 0.5143 0.7131; neighbours 3 In at 2.53–2.58 Å, 2 Sn at 3.12–3.23 Å
S ×1 at 0.9958 0.4857 0.2869; neighbours 3 In at 2.52–2.59 Å, 2 Sn at 3.14–3.20 Å
S ×1 at 0.9994 0.7881 0.4624; neighbours 3 In at 2.59–2.68 Å, 2 Sn at 2.67–3.30 Å
S ×1 at 0.0032 0.2119 0.5374; neighbours 3 In at 2.59–2.68 Å, 2 Sn at 2.67–3.29 Å
S ×1 at 0.0154 0.7122 0.9624; neighbours 3 In at 2.59–2.68 Å, 2 Sn at 2.67–3.30 Å
S ×1 at 0.0132 0.2881 0.0376; neighbours 3 In at 2.59–2.68 Å, 2 Sn at 2.67–3.30 Å
S ×1 at 0.5048 0.7864 0.1975; neighbours 3 In at 2.57–2.70 Å, 2 Sn at 2.70–3.22 Å
S ×1 at 0.4942 0.2136 0.8025; neighbours 3 In at 2.58–2.70 Å, 2 Sn at 2.70–3.21 Å
S ×1 at 0.5121 0.7135 0.6975; neighbours 3 In at 2.57–2.70 Å, 2 Sn at 2.70–3.22 Å
S ×1 at 0.4958 0.2864 0.3026; neighbours 3 In at 2.57–2.70 Å, 2 Sn at 2.70–3.22 Å
S ×1 at 0.5061 0.5692 0.4342; neighbours 4 In at 2.57–2.66 Å
S ×1 at 0.5005 0.4308 0.5658; neighbours 4 In at 2.57–2.66 Å
S ×1 at 0.5219 0.9309 0.9341; neighbours 4 In at 2.58–2.66 Å
S ×1 at 0.5211 0.0692 0.0659; neighbours 4 In at 2.58–2.66 Å
S ×1 at 0.5010 0.0001 0.4999; neighbours 4 In at 2.66 Å
S ×1 at 0.5094 0.5005 0.0002; neighbours 4 In at 2.66–2.67 Å
S ×1 at 0.0141 0.8724 0.0749; neighbours 3 In at 2.58–2.70 Å, 2 Sn at 2.70–3.32 Å
S ×1 at 0.0117 0.1276 0.9251; neighbours 3 In at 2.58–2.71 Å, 2 Sn at 2.70–3.31 Å
S ×1 at 0.0021 0.6276 0.5750; neighbours 3 In at 2.58–2.70 Å, 2 Sn at 2.70–3.31 Å
S ×1 at 0.0039 0.3724 0.4251; neighbours 3 In at 2.58–2.69 Å, 2 Sn at 2.70–3.32 Å
S ×1 at 0.0154 0.6954 0.3202; neighbours 3 In at 2.52–2.56 Å, 2 Sn at 3.26–3.41 Å
S ×1 at 0.9907 0.3046 0.6796; neighbours 3 In at 2.52–2.57 Å, 2 Sn at 3.34 Å
S ×1 at 0.0018 0.8047 0.8202; neighbours 3 In at 2.52–2.56 Å, 2 Sn at 3.30–3.38 Å
S ×1 at 0.9993 0.1954 0.1798; neighbours 3 In at 2.52–2.56 Å, 2 Sn at 3.30–3.37 Å
S ×1 at 0.9998 0.6129 0.1286; neighbours 4 Sn at 2.65–3.24 Å, 1 In at 2.69 Å
S ×1 at 0.0033 0.3873 0.8717; neighbours 4 Sn at 2.66–3.26 Å, 1 In at 2.69 Å
S ×1 at 0.0076 0.8872 0.6285; neighbours 4 Sn at 2.66–3.26 Å, 1 In at 2.69 Å
S ×1 at 0.9927 0.1128 0.3713; neighbours 4 Sn at 2.66–3.25 Å, 1 In at 2.69 Å
S ×1 at 0.5017 0.8999 0.3466; neighbours 5 In at 2.70–2.80 Å
S ×1 at 0.5004 0.1000 0.6533; neighbours 5 In at 2.70–2.81 Å
S ×1 at 0.5155 0.6000 0.8467; neighbours 5 In at 2.70–2.81 Å
S ×1 at 0.5101 0.3999 0.1533; neighbours 5 In at 2.70–2.83 Å
Volume 655.4 Å³ per formula unit, formation energy -0.654 eV/atom

---

LaYTl2
Space group Cm (No. 8), 8 atoms in the conventional cell
Cell: a = 11.619 Å, b = 3.714 Å, c = 6.695 Å, β = 123.80 °
La ×2 at 0.5298 0.0000 0.6948; neighbours 6 Tl at 3.25–3.40 Å, 2 La at 3.71 Å, 5 Y at 3.82–4.27 Å
Y ×2 at 0.4719 0.5000 0.1309; neighbours 6 Tl at 3.20–3.40 Å, 2 Y at 3.71 Å, 5 La at 3.82–4.27 Å
Tl ×2 at 0.2543 0.0000 0.1504; neighbours 2 Tl at 3.17 Å, 3 Y at 3.20 Å, 3 La at 3.25–3.27 Å
Tl ×2 at 0.7436 0.0000 0.5238; neighbours 2 Tl at 3.17 Å, 3 La at 3.26–3.40 Å, 3 Y at 3.33–3.40 Å
Volume 120.1 Å³ per formula unit, formation energy -0.380 eV/atom

---

BaPdNd2O5
Space group P4/mbm (No. 127), 18 atoms in the conventional cell
Cell: a = 6.693 Å, c = 5.873 Å
Ba ×2 at 0.0000 0.0000 0.0000; neighbours 10 O at 2.94–2.97 Å
Nd ×4 at 0.1730 0.6730 0.5000; neighbours 8 O at 2.28–2.58 Å
Pd ×2 at 0.5000 0.0000 0.0000; neighbours 4 O at 1.99 Å
O ×2 at 0.0000 0.0000 0.5000; neighbours 4 Nd at 2.48 Å, 2 Ba at 2.94 Å
O ×8 at 0.6421 0.1421 0.2503; neighbours 1 Pd at 1.99 Å, 3 Nd at 2.28–2.58 Å, 2 Ba at 2.97 Å
Volume 131.6 Å³ per formula unit, formation energy -2.960 eV/atom
Same arrangement of atoms: BaLa2PtO5, BaEu2PtO5, BaPdGd2O5, BaPdTb2O5

---

Sr2TbVO6
Space group Fm-3m (No. 225), 40 atoms in the conventional cell
Cell: a = 8.112 Å
Sr ×8 at 0.7500 0.2500 0.2500; neighbours 12 O at 2.87 Å
Tb ×4 at 0.0000 0.5000 0.0000; neighbours 6 O at 2.19 Å
V ×4 at 0.0000 0.0000 0.0000; neighbours 6 O at 1.87 Å
O ×24 at 0.7694 0.0000 0.0000; neighbours 1 V at 1.87 Å, 1 Tb at 2.19 Å, 4 Sr at 2.87 Å
Volume 133.5 Å³ per formula unit, formation energy -3.116 eV/atom
Same arrangement of atoms: K2TlVF6, Cs2AgYCl6, Rb2AgCeF6, Cs2KInCl6

---

V7Sb4N2O22
Space group P2_1/c (No. 14), 140 atoms in the conventional cell
Cell: a = 12.692 Å, b = 11.634 Å, c = 20.001 Å, β = 126.48 °
V ×4 at 0.3741 0.0583 0.1725; neighbours 5 O at 1.59–1.98 Å, 3 V at 2.74–2.79 Å
V ×4 at 0.2508 0.2274 0.0493; neighbours 5 O at 1.58–1.95 Å, 1 V at 2.79 Å
V ×4 at 0.3294 0.9283 0.0438; neighbours 5 O at 1.58–1.98 Å, 1 V at 2.74 Å
V ×4 at 0.2752 0.8646 0.2005; neighbours 5 O at 1.57–1.96 Å, 1 V at 2.79 Å
V ×4 at 0.1986 0.1653 0.2122; neighbours 6 O at 1.80–2.00 Å
V ×4 at 0.0194 0.7229 0.1151; neighbours 5 O at 1.60–1.99 Å
V ×4 at 0.9036 0.1707 0.1211; neighbours 5 O at 1.61–1.98 Å
Sb ×4 at 0.2346 0.1149 0.8872; neighbours 3 O at 1.92–2.03 Å
Sb ×4 at 0.2593 0.6599 0.0727; neighbours 3 O at 1.96–1.98 Å
Sb ×4 at 0.1025 0.9427 0.2734; neighbours 3 O at 1.92–2.01 Å
Sb ×4 at 0.0819 0.3933 0.0886; neighbours 3 O at 1.95–1.99 Å
N ×4 at 0.5786 0.1649 0.0957; neighbours 1 N at 1.10 Å
N ×4 at 0.6444 0.1028 0.1447; neighbours 1 N at 1.10 Å
O ×4 at 0.1486 0.2006 0.9299; neighbours 2 V at 1.95–1.97 Å, 1 Sb at 2.01 Å
O ×4 at 0.2069 0.9650 0.9267; neighbours 2 V at 1.94 Å, 1 Sb at 2.03 Å
O ×4 at 0.2165 0.7897 0.9975; neighbours 2 V at 1.96–1.98 Å, 1 Sb at 1.97 Å
O ×4 at 0.1018 0.5686 0.9952; neighbours 2 Sb at 1.95 Å
O ×4 at 0.1835 0.7349 0.1239; neighbours 2 V at 1.96–1.99 Å, 1 Sb at 1.98 Å
O ×4 at 0.1202 0.8488 0.1961; neighbours 2 V at 1.92–1.99 Å, 1 Sb at 2.01 Å
O ×4 at 0.9234 0.9014 0.2241; neighbours 2 Sb at 1.92 Å
O ×4 at 0.0544 0.0763 0.1966; neighbours 2 V at 1.93–1.96 Å, 1 Sb at 2.01 Å
O ×4 at 0.0478 0.2539 0.1306; neighbours 2 V at 1.92–1.98 Å, 1 Sb at 1.99 Å
O ×4 at 0.0851 0.2999 0.0067; neighbours 2 V at 1.93–1.98 Å, 1 Sb at 1.99 Å
O ×4 at 0.3331 0.0889 0.0629; neighbours 3 V at 1.85–1.96 Å
O ×4 at 0.3404 0.8959 0.1407; neighbours 3 V at 1.85–1.96 Å
O ×4 at 0.2773 0.0220 0.2191; neighbours 3 V at 1.87–1.98 Å
O ×4 at 0.2661 0.1967 0.1457; neighbours 3 V at 1.85–2.00 Å
O ×4 at 0.5244 0.0810 0.2451; neighbours 1 V at 1.59 Å
O ×4 at 0.3477 0.3291 0.0690; neighbours 1 V at 1.58 Å
O ×4 at 0.4655 0.8969 0.0622; neighbours 1 V at 1.58 Å
O ×4 at 0.3933 0.8129 0.2855; neighbours 1 V at 1.57 Å
O ×4 at 0.0228 0.6048 0.1571; neighbours 1 V at 1.60 Å
O ×4 at 0.3195 0.2623 0.2908; neighbours 1 O at 1.47 Å, 1 V at 1.80 Å
O ×4 at 0.8626 0.2447 0.1703; neighbours 1 V at 1.61 Å
O ×4 at 0.7426 0.8056 0.6792; neighbours 1 O at 1.47 Å, 1 V at 1.86 Å
Volume 593.6 Å³ per formula unit, formation energy -1.897 eV/atom

---

NiFe2N2
Space group I4/mmm (No. 139), 10 atoms in the conventional cell
Cell: a = 2.865 Å, c = 11.672 Å
Fe ×4 at 0.5000 0.5000 0.6586; neighbours 5 N at 2.03–2.13 Å
Ni ×2 at 0.0000 0.0000 0.5000; neighbours 2 N at 1.85 Å
N ×4 at 0.0000 0.0000 0.6586; neighbours 1 Ni at 1.85 Å, 5 Fe at 2.03–2.13 Å
Volume 47.9 Å³ per formula unit, formation energy 0.088 eV/atom
Same arrangement of atoms: CoFe2N2, CuMn2N2, Co2CuN2

---

LiSr2Ta2N2O4
Space group Cm (No. 8), 22 atoms in the conventional cell
Cell: a = 10.917 Å, b = 5.560 Å, c = 5.575 Å, β = 119.68 °
Sr ×2 at 0.7258 0.0000 0.1958; neighbours 4 O at 2.75–2.78 Å, 4 N at 2.76–2.82 Å
Sr ×2 at 0.8088 0.5000 0.8066; neighbours 4 O at 2.55–2.62 Å, 4 N at 2.63–3.22 Å
Li ×2 at 0.5036 0.5000 0.5301; neighbours 4 O at 1.94–1.99 Å
Ta ×2 at 0.5232 0.5000 0.0482; neighbours 2 N at 1.84–2.93 Å, 4 O at 2.02–2.04 Å
Ta ×2 at 0.5242 0.0000 0.5278; neighbours 2 N at 1.84–2.94 Å, 4 O at 2.03 Å
N ×2 at 0.7156 0.5000 0.2718; neighbours 2 Ta at 1.84–2.94 Å, 4 Sr at 2.63–3.22 Å
N ×2 at 0.7175 0.0000 0.6822; neighbours 2 Ta at 1.84–2.93 Å, 4 Sr at 2.76–2.92 Å
O ×4 at 0.9542 0.7601 0.2319; neighbours 1 Li at 1.99 Å, 2 Ta at 2.04 Å, 2 Sr at 2.55–2.75 Å
O ×4 at 0.5027 0.2481 0.7706; neighbours 1 Li at 1.94 Å, 2 Ta at 2.02 Å, 2 Sr at 2.62–2.78 Å
Volume 147.0 Å³ per formula unit, formation energy -2.218 eV/atom

---

RbBi3S5
Space group P1 (No. 1), 36 atoms in the conventional cell
Cell: a = 4.091 Å, b = 12.603 Å, c = 19.145 Å, α = 89.21 °, β = 89.87 °, γ = 89.74 °
Rb ×1 at 0.5065 0.9290 0.5873; neighbours 8 S at 3.30–4.07 Å
Rb ×1 at 0.5068 0.0725 0.3520; neighbours 8 S at 3.19–3.99 Å
Rb ×1 at 0.0228 0.4443 0.8807; neighbours 9 S at 3.25–3.56 Å
Rb ×1 at 0.0225 0.5839 0.1273; neighbours 9 S at 3.23–4.09 Å
Bi ×1 at 0.4723 0.5537 0.6444; neighbours 6 S at 2.67–3.03 Å
Bi ×1 at 0.4940 0.4217 0.3437; neighbours 6 S at 2.64–3.10 Å
Bi ×1 at 0.9978 0.0812 0.8629; neighbours 6 S at 2.62–2.99 Å
Bi ×1 at 0.0077 0.9303 0.1537; neighbours 6 S at 2.71–3.01 Å
Bi ×1 at 0.4983 0.7500 0.3071; neighbours 6 S at 2.56–3.34 Å
Bi ×1 at 0.4696 0.2570 0.7229; neighbours 6 S at 2.58–3.10 Å
Bi ×1 at 0.0437 0.2680 0.1789; neighbours 6 S at 2.68–3.37 Å
Bi ×1 at 0.0151 0.7531 0.7984; neighbours 5 S at 2.54–3.06 Å
Bi ×1 at 0.4933 0.8417 0.9718; neighbours 6 S at 2.66–3.17 Å
Bi ×1 at 0.4347 0.1802 0.0437; neighbours 5 S at 2.72–3.31 Å
Bi ×1 at 0.0084 0.2419 0.5128; neighbours 4 S at 2.44–3.07 Å
Bi ×1 at 0.0052 0.6318 0.4715; neighbours 6 S at 2.79–2.88 Å
S ×1 at 0.4963 0.4833 0.4998; neighbours 4 Bi at 2.79–3.10 Å
S ×1 at 0.0053 0.9833 0.0064; neighbours 5 Bi at 2.76–3.14 Å
S ×1 at 0.0057 0.0560 0.4798; neighbours 1 Bi at 2.44 Å, 4 Rb at 3.19–3.30 Å
S ×1 at 0.5415 0.4810 0.0133; neighbours 1 S at 2.05 Å, 4 Rb at 3.23–3.35 Å
S ×1 at 0.5073 0.1901 0.5965; neighbours 3 Bi at 2.58–2.68 Å, 1 Rb at 3.30 Å
S ×1 at 0.4957 0.7831 0.4389; neighbours 3 Bi at 2.56–2.88 Å, 2 Rb at 3.41–3.99 Å
S ×1 at 0.0114 0.7002 0.9266; neighbours 3 Bi at 2.54–2.90 Å, 2 Rb at 3.35–4.09 Å
S ×1 at 0.8258 0.3544 0.0438; neighbours 1 S at 2.05 Å, 3 Bi at 2.72–3.31 Å, 2 Rb at 3.40–3.42 Å
S ×1 at 0.5156 0.7901 0.1345; neighbours 4 Bi at 2.71–3.34 Å, 2 Rb at 3.30–3.32 Å
S ×1 at 0.4868 0.2224 0.8836; neighbours 4 Bi at 2.72–3.11 Å, 2 Rb at 3.37–3.56 Å
S ×1 at 0.0085 0.2814 0.3542; neighbours 4 Bi at 2.67–3.37 Å, 2 Rb at 3.32–3.35 Å
S ×1 at 0.0165 0.6994 0.6148; neighbours 3 Bi at 2.67–2.94 Å, 2 Rb at 3.56–3.59 Å
S ×1 at 0.4997 0.9161 0.8412; neighbours 5 Bi at 2.66–3.06 Å
S ×1 at 0.5218 0.0961 0.1758; neighbours 5 Bi at 2.75–3.05 Å, 1 Rb at 3.38 Å
S ×1 at 0.0192 0.4105 0.6962; neighbours 4 Bi at 2.71–3.03 Å, 1 Rb at 3.56 Å
S ×1 at 0.0076 0.5883 0.3265; neighbours 5 Bi at 2.84–2.99 Å, 1 Rb at 3.82 Å
S ×1 at 0.5107 0.6148 0.7823; neighbours 3 Bi at 2.69–2.77 Å, 2 Rb at 3.47–3.52 Å
S ×1 at 0.5050 0.4117 0.2063; neighbours 3 Bi at 2.64–2.90 Å, 2 Rb at 3.28–3.38 Å
S ×1 at 0.0164 0.1042 0.7269; neighbours 3 Bi at 2.62–2.95 Å, 2 Rb at 4.02–4.07 Å
S ×1 at 0.0044 0.8931 0.2935; neighbours 3 Bi at 2.71–2.76 Å, 2 Rb at 3.24–3.27 Å
Volume 246.8 Å³ per formula unit, formation energy -0.467 eV/atom